## Relaxed crystal structures (calculated, ±0.03 eV/atom)

### Ca9InP7O28
Space group R3c (No. 161), 270 atoms in the conventional cell
Cell: a = 10.358 Å, c = 37.077 Å
Ca ×18 at 0.0434 0.5071 0.1019; neighbours 8 O at 2.32–2.66 Å
Ca ×18 at 0.1887 0.8008 0.2356; neighbours 8 O at 2.31–2.81 Å
Ca ×18 at 0.5181 0.4606 0.0084; neighbours 9 O at 2.38–2.88 Å
In ×6 at 0.0000 0.0000 0.0006; neighbours 6 O at 2.12–2.14 Å
P ×6 at 0.0000 0.0000 0.2304; neighbours 4 O at 1.54 Å
P ×18 at 0.4759 0.9885 0.3026; neighbours 4 O at 1.52–1.56 Å
P ×18 at 0.9811 0.4736 0.1992; neighbours 4 O at 1.51–1.58 Å
O ×18 at 0.2808 0.1868 0.3267; neighbours 1 P at 1.51 Å, 2 Ca at 2.34–2.65 Å
O ×18 at 0.1544 0.2954 0.1763; neighbours 1 P at 1.52 Å, 3 Ca at 2.35–2.61 Å
O ×18 at 0.8132 0.3443 0.0765; neighbours 1 P at 1.54 Å, 3 Ca at 2.32–2.88 Å
O ×18 at 0.9417 0.3332 0.2215; neighbours 1 P at 1.54 Å, 3 Ca at 2.35–2.49 Å
O ×18 at 0.8219 0.9131 0.0383; neighbours 1 P at 1.58 Å, 1 In at 2.12 Å, 2 Ca at 2.46–2.48 Å
O ×18 at 0.7330 0.0171 0.1232; neighbours 1 P at 1.53 Å, 3 Ca at 2.38–2.65 Å
O ×18 at 0.7512 0.7807 0.1166; neighbours 1 P at 1.52 Å, 3 Ca at 2.31–2.66 Å
O ×18 at 0.2351 0.7425 0.1279; neighbours 1 P at 1.56 Å, 1 In at 2.14 Å, 2 Ca at 2.44–2.49 Å
O ×18 at 0.9123 0.5640 0.2130; neighbours 1 P at 1.52 Å, 3 Ca at 2.44–2.81 Å
O ×6 at 0.0000 0.0000 0.1888; neighbours 1 P at 1.54 Å, 3 Ca at 2.53 Å
Volume 574.1 Å³ per formula unit, formation energy -3.166 eV/atom

### Ca2InSbO6
Space group Fm-3m (No. 225), 40 atoms in the conventional cell
Cell: a = 8.013 Å
Ca ×8 at 0.7500 0.7500 0.2500; neighbours 12 O at 2.83 Å
In ×4 at 0.5000 0.5000 0.0000; neighbours 6 O at 2.07 Å
Sb ×4 at 0.5000 0.0000 0.0000; neighbours 6 O at 1.93 Å
O ×24 at 0.7585 0.5000 0.0000; neighbours 1 Sb at 1.93 Å, 1 In at 2.07 Å, 4 Ca at 2.83 Å
Volume 128.6 Å³ per formula unit, formation energy -2.354 eV/atom

---

## Relaxed crystal structure

### SrCaInSbO6
Space group F-43m (No. 216), 40 atoms in the conventional cell
Cell: a = 8.053 Å
Sr ×4 at 0.7500 0.7500 0.7500; neighbours 12 O at 2.85 Å
Ca ×4 at 0.2500 0.7500 0.7500; neighbours 12 O at 2.85 Å
In ×4 at 0.5000 0.5000 0.0000; neighbours 6 O at 2.08 Å
Sb ×4 at 0.5000 0.0000 0.0000; neighbours 6 O at 1.94 Å
O ×24 at 0.2588 0.0000 0.0000; neighbours 1 Sb at 1.94 Å, 1 In at 2.08 Å, 2 Ca at 2.85 Å, 2 Sr at 2.85 Å
Volume 130.6 Å³ per formula unit, formation energy -2.418 eV/atom